# Polymorphs of CaMg14Sn (calculated, from a machine-learned potential, ±2 kcal/mol)

a) Amm2, 376.1 Å³ per formula unit, energy above the lowest 0.0 kcal/mol; a = 10.425 Å, b = 6.370 Å, c = 11.328 Å
   Ca: 2 Sn at 3.19 Å, 10 Mg at 3.23–3.28 Å
   Mg: 8 to 12 Mg at 3.11–3.29 Å, 0 to 2 Sn at 3.15–3.35 Å, 0 to 2 Ca at 3.23–3.28 Å
   Sn: 10 Mg at 3.15–3.35 Å, 2 Ca at 3.19 Å

b) P-6m2, 378.9 Å³ per formula unit, energy above the lowest 8.4 kcal/mol; a = 6.480 Å, c = 10.420 Å
   Ca: 12 Mg at 3.24–3.30 Å
   Mg: 10 to 12 Mg at 3.14–3.33 Å, 0 to 2 Ca at 3.24–3.30 Å, 0 to 2 Sn at 3.14–3.24 Å
   Sn: 12 Mg at 3.14–3.24 Å